Crystal structures (computed, ±0.05 eV/atom)

K2H4P2O7
Space group P2_1/c (No. 14), 60 atoms in the conventional cell
Cell: a = 9.979 Å, b = 7.640 Å, c = 13.988 Å, β = 133.15 °
K ×4 at 0.0350 0.7771 0.1080; neighbours 8 O at 2.72–3.55 Å
K ×4 at 0.5015 0.9946 0.2273; neighbours 7 O at 2.70–3.03 Å
P ×4 at 0.8747 0.7471 0.7937; neighbours 3 O at 1.50–1.60 Å, 1 P at 2.18 Å
P ×4 at 0.1728 0.7582 0.9293; neighbours 3 O at 1.49–1.59 Å, 1 P at 2.18 Å
H ×4 at 0.8008 0.9554 0.6537; neighbours 1 O at 1.01 Å
H ×4 at 0.2115 0.9911 0.8590; neighbours 1 O at 1.00 Å
H ×4 at 0.5870 0.3085 0.1148; neighbours 1 O at 0.97 Å
H ×4 at 0.3811 0.2776 0.0167; neighbours 1 O at 0.97 Å
O ×4 at 0.8132 0.8622 0.8442; neighbours 1 P at 1.50 Å, 3 K at 2.79–2.99 Å
O ×4 at 0.8176 0.5575 0.7659; neighbours 1 P at 1.51 Å, 2 K at 2.84–2.87 Å
O ×4 at 0.8137 0.8239 0.6626; neighbours 1 H at 1.01 Å, 1 P at 1.60 Å, 1 K at 2.89 Å
O ×4 at 0.2565 0.7110 0.0640; neighbours 1 P at 1.49 Å, 3 K at 2.72–2.87 Å
O ×4 at 0.2230 0.6541 0.8654; neighbours 1 P at 1.51 Å, 1 K at 2.74 Å
O ×4 at 0.2178 0.9586 0.9313; neighbours 1 H at 1.00 Å, 1 P at 1.59 Å, 2 K at 2.97–3.03 Å
O ×4 at 0.4865 0.2850 0.1099; neighbours 2 H at 0.97 Å, 3 K at 2.70–3.55 Å
Volume 194.5 Å³ per formula unit, formation energy −1.902 eV/atom

KH2PO4
Space group P-1 (No. 2), 32 atoms in the conventional cell
Cell: a = 6.541 Å, b = 7.320 Å, c = 7.600 Å, α = 85.69 °, β = 84.96 °, γ = 88.18 °
K ×2 at 0.7811 0.8369 0.0742; neighbours 10 O at 2.74–3.30 Å
K ×2 at 0.1989 0.3411 0.3921; neighbours 11 O at 2.73–3.38 Å
P ×2 at 0.3197 0.8407 0.3552; neighbours 4 O at 1.50–1.59 Å
P ×2 at 0.7552 0.3468 0.1261; neighbours 4 O at 1.50–1.58 Å
H ×2 at 0.6306 0.5511 0.3127; neighbours 1 O at 1.00 Å
H ×2 at 0.1368 0.6770 0.2125; neighbours 1 O at 1.02 Å
H ×2 at 0.4987 0.1527 0.1793; neighbours 1 O at 1.00 Å
H ×2 at 0.8083 0.0961 0.3771; neighbours 1 O at 1.00 Å
O ×2 at 0.4689 0.6910 0.4076; neighbours 1 P at 1.50 Å, 3 K at 2.75–3.25 Å
O ×2 at 0.2513 0.9667 0.5100; neighbours 1 H at 1.00 Å, 1 P at 1.57 Å, 1 K at 2.84 Å
O ×2 at 0.1097 0.7511 0.3206; neighbours 1 H at 1.02 Å, 1 P at 1.59 Å, 3 K at 2.90–3.06 Å
O ×2 at 0.3923 0.9657 0.1975; neighbours 1 P at 1.50 Å, 3 K at 2.74–3.38 Å
O ×2 at 0.8048 0.4334 0.9434; neighbours 1 P at 1.50 Å, 3 K at 2.93–3.30 Å
O ×2 at 0.5247 0.2865 0.1509; neighbours 1 H at 1.00 Å, 1 P at 1.58 Å, 2 K at 2.73–2.95 Å
O ×2 at 0.8939 0.1878 0.1820; neighbours 1 P at 1.51 Å, 3 K at 2.77–2.96 Å
O ×2 at 0.7642 0.4983 0.2634; neighbours 1 H at 1.00 Å, 1 P at 1.58 Å, 3 K at 2.77–3.24 Å
Volume 90.3 Å³ per formula unit, formation energy −2.033 eV/atom

K2H2P2O7
Space group P-1 (No. 2), 52 atoms in the conventional cell
Cell: a = 7.847 Å, b = 8.288 Å, c = 11.197 Å, α = 84.09 °, β = 81.28 °, γ = 86.43 °
K ×2 at 0.3826 0.7128 0.9269; neighbours 7 O at 2.65–3.14 Å
K ×2 at 0.8100 0.7572 0.0501; neighbours 7 O at 2.66–3.01 Å
K ×2 at 0.2078 0.5713 0.5638; neighbours 8 O at 2.68–2.93 Å
K ×2 at 0.6555 0.8123 0.5641; neighbours 8 O at 2.59–3.41 Å
P ×2 at 0.1981 0.4862 0.2185; neighbours 4 O at 1.48–1.62 Å
P ×2 at 0.3515 0.9374 0.1897; neighbours 4 O at 1.47–1.63 Å
P ×2 at 0.5053 0.6225 0.2855; neighbours 4 O at 1.48–1.63 Å
P ×2 at 0.0258 0.7914 0.2964; neighbours 4 O at 1.48–1.61 Å
H ×2 at 0.0238 0.7395 0.8075; neighbours 1 O at 0.97 Å
H ×2 at 0.0701 0.9052 0.8406; neighbours 1 O at 0.97 Å
H ×2 at 0.1653 0.8982 0.5404; neighbours 1 O at 0.96 Å
H ×2 at 0.2217 0.9611 0.6519; neighbours 1 O at 0.98 Å
O ×2 at 0.3286 0.5243 0.3089; neighbours 2 P at 1.61–1.63 Å, 2 K at 2.93–3.00 Å
O ×2 at 0.4651 0.7663 0.1852; neighbours 2 P at 1.60–1.63 Å, 2 K at 2.89–3.14 Å
O ×2 at 0.1969 0.8874 0.2984; neighbours 2 P at 1.61–1.62 Å, 1 K at 3.41 Å
O ×2 at 0.0910 0.6581 0.2026; neighbours 2 P at 1.61 Å, 1 K at 3.01 Å
O ×2 at 0.0850 0.3627 0.2891; neighbours 1 P at 1.48 Å, 2 K at 2.68–3.02 Å
O ×2 at 0.2919 0.4572 0.0972; neighbours 1 P at 1.48 Å, 3 K at 2.75–2.83 Å
O ×2 at 0.4490 0.0598 0.2339; neighbours 1 P at 1.47 Å, 2 K at 2.60–2.73 Å
O ×2 at 0.2874 0.9657 0.0717; neighbours 1 P at 1.48 Å, 2 K at 2.68–2.78 Å
O ×2 at 0.6482 0.5205 0.2257; neighbours 1 P at 1.48 Å, 3 K at 2.75–2.84 Å
O ×2 at 0.5177 0.6781 0.4050; neighbours 1 P at 1.48 Å, 3 K at 2.59–2.93 Å
O ×2 at 0.9770 0.7146 0.4216; neighbours 1 P at 1.48 Å, 3 K at 2.73–2.89 Å
O ×2 at 0.8961 0.8990 0.2394; neighbours 1 P at 1.49 Å, 1 K at 2.72 Å
O ×2 at 0.0711 0.7904 0.8690; neighbours 2 H at 0.97 Å, 2 K at 2.65 Å
O ×2 at 0.2645 0.9038 0.5806; neighbours 2 H at 0.96 Å, 3 K at 2.77–3.10 Å
Volume 178.8 Å³ per formula unit, formation energy −2.218 eV/atom

K2H4PO7
Space group P2_1/c (No. 14), 56 atoms in the conventional cell
Cell: a = 5.980 Å, b = 6.540 Å, c = 17.144 Å, β = 101.48 °
K ×4 at 0.3324 0.6930 0.5398; neighbours 9 O at 2.69–3.50 Å
K ×4 at 0.0737 0.4688 0.8069; neighbours 9 O at 2.65–3.19 Å
P ×4 at 0.4150 0.2131 0.6550; neighbours 4 O at 1.51–1.61 Å
H ×4 at 0.9543 0.5890 0.3771; neighbours 1 O at 1.00 Å
H ×4 at 0.7346 0.4830 0.6574; neighbours 1 O at 1.00 Å
H ×4 at 0.4208 0.9119 0.7147; neighbours 1 O at 1.00 Å
H ×4 at 0.1742 0.1336 0.5087; neighbours 1 O at 1.00 Å
O ×4 at 0.0617 0.5053 0.4167; neighbours 1 H at 1.00 Å, 1 O at 1.45 Å, 2 K at 2.69–2.91 Å
O ×4 at 0.6364 0.3008 0.7044; neighbours 1 P at 1.53 Å, 2 K at 2.81–3.05 Å
O ×4 at 0.3901 0.2575 0.5670; neighbours 1 P at 1.51 Å, 2 K at 2.72–2.90 Å
O ×4 at 0.4342 0.9680 0.6618; neighbours 1 H at 1.00 Å, 1 P at 1.61 Å, 3 K at 2.73–3.19 Å
O ×4 at 0.2097 0.2780 0.6885; neighbours 1 P at 1.52 Å, 2 K at 2.65 Å
O ×4 at 0.8080 0.5991 0.6343; neighbours 1 H at 1.00 Å, 1 O at 1.45 Å, 4 K at 2.66–3.50 Å
O ×4 at 0.0606 0.0488 0.4718; neighbours 1 H at 1.00 Å, 1 O at 1.46 Å, 3 K at 2.85–2.94 Å
Volume 164.2 Å³ per formula unit, formation energy −1.604 eV/atom

KH2PO3
Space group P2_1/c (No. 14), 56 atoms in the conventional cell
Cell: a = 7.292 Å, b = 8.618 Å, c = 12.829 Å, β = 102.99 °
K ×4 at 0.0663 0.4158 0.7653; neighbours 7 O at 2.64–3.37 Å, 1 H at 2.80 Å
K ×4 at 0.4390 0.7238 0.9843; neighbours 7 O at 2.71–3.09 Å, 1 H at 2.85 Å
P ×4 at 0.5293 0.5145 0.7594; neighbours 1 H at 1.40 Å, 3 O at 1.50–1.60 Å
P ×4 at 0.9469 0.6264 0.9672; neighbours 4 O at 1.47–1.65 Å, 1 P at 2.40 Å
H ×4 at 0.6241 0.2812 0.2907; neighbours 1 O at 0.99 Å
H ×4 at 0.1381 0.5572 0.4467; neighbours 2 K at 2.80–2.85 Å
H ×4 at 0.6773 0.6182 0.7946; neighbours 1 P at 1.40 Å
H ×4 at 0.8377 0.5263 0.5436
O ×4 at 0.5992 0.3805 0.7047; neighbours 1 P at 1.50 Å, 2 K at 2.73–3.33 Å
O ×4 at 0.4362 0.4787 0.8491; neighbours 1 P at 1.50 Å, 3 K at 2.72–2.75 Å
O ×4 at 0.3912 0.6198 0.6726; neighbours 1 H at 0.99 Å, 1 P at 1.60 Å, 2 K at 2.85–3.37 Å
O ×4 at 0.8188 0.7145 0.0188; neighbours 1 P at 1.47 Å, 2 K at 2.71–2.93 Å
O ×4 at 0.0170 0.6887 0.8758; neighbours 1 P at 1.48 Å, 3 K at 2.64–3.09 Å
O ×4 at 0.1223 0.5549 0.0578; neighbours 2 P at 1.64 Å, 2 K at 2.92–3.05 Å
Volume 98.2 Å³ per formula unit, formation energy −1.776 eV/atom

K3H10P2O7
Space group P1 (No. 1), 88 atoms in the conventional cell
Cell: a = 6.353 Å, b = 9.590 Å, c = 17.668 Å, α = 90.03 °, β = 96.64 °, γ = 91.49 °
K: neighbours 4 to 7 O at 2.56–3.50 Å, 0 to 7 H at 2.61–2.92 Å
P: neighbours 4 O at 1.50–1.66 Å
H: neighbours 0 to 2 K at 2.61–2.92 Å, 0 to 1 H at 0.74 Å, 0 to 1 O at 1.02–1.04 Å
O: neighbours 1 to 2 P at 1.50–1.66 Å, 1 to 4 K at 2.56–3.50 Å, 0 to 1 H at 1.02–1.04 Å
Volume 267.2 Å³ per formula unit, formation energy −1.394 eV/atom


### KH2PO2
Space group C2/c (No. 15), 24 atoms in the conventional cell
Cell: a = 7.293 Å, b = 7.124 Å, c = 7.084 Å, β = 116.92 °
K ×4 at 0.5000 0.1434 0.7500; neighbours 6 O at 2.71–2.86 Å
P ×4 at 0.5000 0.6750 0.7500; neighbours 2 H at 1.41 Å, 2 O at 1.50 Å
H ×8 at 0.1314 0.0506 0.9078; neighbours 1 P at 1.41 Å
O ×8 at 0.3764 0.7843 0.8342; neighbours 1 P at 1.50 Å, 3 K at 2.71–2.86 Å
Volume 82.0 Å³ per formula unit, formation energy -1.506 eV/atom

### KH2PO4
Space group P1 (No. 1), 32 atoms in the conventional cell
Cell: a = 7.077 Å, b = 7.323 Å, c = 7.407 Å, α = 87.99 °, β = 86.72 °, γ = 87.56 °
K ×1 at 0.0684 0.8172 0.6991; neighbours 9 O at 2.64–3.34 Å
K ×1 at 0.9273 0.1791 0.3114; neighbours 9 O at 2.64–3.34 Å
K ×1 at 0.6381 0.2475 0.7878; neighbours 9 O at 2.69–3.39 Å
K ×1 at 0.3552 0.7564 0.2020; neighbours 9 O at 2.69–3.37 Å
P ×1 at 0.5778 0.7513 0.6990; neighbours 4 O at 1.48–1.56 Å
P ×1 at 0.4288 0.2507 0.2999; neighbours 4 O at 1.50–1.58 Å
P ×1 at 0.1181 0.2738 0.7914; neighbours 4 O at 1.49–1.58 Å
P ×1 at 0.8895 0.7264 0.2107; neighbours 4 O at 1.50–1.61 Å
H ×1 at 0.2742 0.1283 0.0053; neighbours 1 O at 1.01 Å
H ×1 at 0.3558 0.5679 0.8038; neighbours 1 O at 1.02 Å
H ×1 at 0.7224 0.5836 0.4776; neighbours 1 O at 1.06 Å
H ×1 at 0.2792 0.4211 0.5042; neighbours 1 O at 1.00 Å
H ×1 at 0.6451 0.4355 0.1943; neighbours 1 O at 1.01 Å
H ×1 at 0.4940 0.9751 0.5092; neighbours 1 O at 1.03 Å
H ×1 at 0.7307 0.8765 0.0051; neighbours 1 O at 0.99 Å
H ×1 at 0.9996 0.4732 0.9934; neighbours 1 O at 1.04 Å
O ×1 at 0.0131 0.6614 0.0490; neighbours 1 P at 1.52 Å, 2 K at 2.81–2.85 Å
O ×1 at 0.9856 0.3397 0.9558; neighbours 1 H at 1.04 Å, 1 P at 1.57 Å, 2 K at 2.86–2.93 Å
O ×1 at 0.3075 0.1231 0.2091; neighbours 1 P at 1.50 Å, 2 K at 2.69–2.77 Å
O ×1 at 0.9933 0.8116 0.3545; neighbours 1 P at 1.50 Å, 3 K at 2.64–2.76 Å
O ×1 at 0.0069 0.1898 0.6542; neighbours 1 P at 1.49 Å, 3 K at 2.64–2.76 Å
O ×1 at 0.7456 0.8838 0.1360; neighbours 1 H at 0.99 Å, 1 P at 1.61 Å, 2 K at 2.94–2.96 Å
O ×1 at 0.2532 0.1177 0.8730; neighbours 1 H at 1.01 Å, 1 P at 1.58 Å, 2 K at 2.95–2.98 Å
O ×1 at 0.6956 0.8828 0.7849; neighbours 1 P at 1.48 Å, 2 K at 2.69–2.71 Å
O ×1 at 0.4340 0.6701 0.8453; neighbours 1 H at 1.02 Å, 1 P at 1.56 Å, 3 K at 2.76–3.39 Å
O ×1 at 0.7642 0.5714 0.2904; neighbours 1 P at 1.55 Å, 2 K at 3.05–3.24 Å
O ×1 at 0.2375 0.4316 0.7193; neighbours 1 P at 1.52 Å, 2 K at 3.02–3.15 Å
O ×1 at 0.6888 0.5839 0.6188; neighbours 1 H at 1.06 Å, 1 P at 1.55 Å, 2 K at 2.75–3.34 Å
O ×1 at 0.5648 0.3387 0.1474; neighbours 1 H at 1.01 Å, 1 P at 1.58 Å, 3 K at 2.78–3.37 Å
O ×1 at 0.5396 0.1662 0.4516; neighbours 1 P at 1.51 Å, 2 K at 2.72–2.88 Å
O ×1 at 0.4601 0.8430 0.5460; neighbours 1 H at 1.03 Å, 1 P at 1.56 Å, 2 K at 2.80–2.94 Å
O ×1 at 0.3061 0.4217 0.3705; neighbours 1 H at 1.00 Å, 1 P at 1.58 Å, 2 K at 2.74–3.34 Å
Volume 95.7 Å³ per formula unit, formation energy -2.054 eV/atom

### K2H2P2O7
Space group P-1 (No. 2), 26 atoms in the conventional cell
Cell: a = 6.904 Å, b = 7.339 Å, c = 8.618 Å, α = 89.53 °, β = 67.63 °, γ = 68.94 °
K ×2 at 0.0905 0.7972 0.8153; neighbours 7 O at 2.68–2.90 Å
K ×2 at 0.5644 0.1773 0.7920; neighbours 7 O at 2.61–3.16 Å
P ×2 at 0.6656 0.6725 0.7167; neighbours 4 O at 1.49–1.57 Å
P ×2 at 0.0126 0.3143 0.7860; neighbours 3 O at 1.53–1.74 Å
H ×2 at 0.3479 0.3621 0.5289; neighbours 1 O at 1.03 Å
H ×2 at 0.8818 0.8511 0.4626; neighbours 1 O at 0.99 Å
O ×2 at 0.3253 0.9484 0.9237; neighbours 1 O at 1.50 Å, 4 K at 2.68–2.88 Å
O ×2 at 0.1961 0.2048 0.3327; neighbours 1 P at 1.49 Å, 2 K at 2.67–2.74 Å
O ×2 at 0.5449 0.6672 0.5984; neighbours 1 H at 1.03 Å, 1 P at 1.55 Å, 1 K at 2.77 Å
O ×2 at 0.8011 0.4530 0.7202; neighbours 2 P at 1.55–1.74 Å, 1 K at 2.96 Å
O ×2 at 0.1972 0.3979 0.7104; neighbours 1 P at 1.53 Å, 2 K at 2.82 Å
O ×2 at 0.0799 0.1212 0.6553; neighbours 1 H at 0.99 Å, 1 P at 1.63 Å, 2 K at 2.73–3.16 Å
O ×2 at 0.4738 0.7342 0.9018; neighbours 1 O at 1.50 Å, 1 P at 1.57 Å, 2 K at 2.61–2.90 Å
Volume 186.3 Å³ per formula unit, formation energy -1.766 eV/atom

### KH2PO4
Space group P2/c (No. 13), 32 atoms in the conventional cell
Cell: a = 7.414 Å, b = 7.248 Å, c = 10.287 Å, β = 133.82 °
K ×2 at 0.5000 0.9875 0.2500; neighbours 10 O at 2.58–3.38 Å
K ×2 at 0.0000 0.6673 0.7500; neighbours 8 O at 2.73–3.26 Å
P ×2 at 0.5000 0.4488 0.2500; neighbours 4 O at 1.49–1.59 Å
P ×2 at 0.0000 0.1142 0.7500; neighbours 4 O at 1.48–1.61 Å
H ×4 at 0.6019 0.6447 0.1555; neighbours 1 O at 0.98 Å
H ×4 at 0.9581 0.2912 0.5570; neighbours 1 O at 1.00 Å
O ×4 at 0.7358 0.3431 0.3451; neighbours 1 P at 1.49 Å, 2 K at 2.73–2.88 Å
O ×4 at 0.4464 0.5837 0.1042; neighbours 1 H at 0.98 Å, 1 P at 1.59 Å, 2 K at 2.81–3.19 Å
O ×4 at 0.0951 0.2530 0.6855; neighbours 1 H at 1.00 Å, 1 P at 1.61 Å, 2 K at 3.12–3.26 Å
O ×4 at 0.2217 0.0104 0.9065; neighbours 1 P at 1.48 Å, 3 K at 2.58–3.38 Å
Volume 99.7 Å³ per formula unit, formation energy -2.029 eV/atom

### KH2PO4
Space group P2_12_12_1 (No. 19), 32 atoms in the conventional cell
Cell: a = 6.707 Å, b = 7.512 Å, c = 8.639 Å
K ×4 at 0.6611 0.7417 0.3359; neighbours 7 O at 2.66–3.55 Å
P ×4 at 0.8429 0.2162 0.2750; neighbours 4 O at 1.48–1.59 Å
H ×4 at 0.1751 0.1575 0.5389; neighbours 1 O at 0.98 Å
H ×4 at 0.0308 0.0011 0.3680; neighbours 1 O at 1.02 Å
O ×4 at 0.2356 0.8779 0.1229; neighbours 1 H at 0.98 Å, 1 P at 1.59 Å, 2 K at 2.84–3.55 Å
O ×4 at 0.5190 0.3645 0.6232; neighbours 1 H at 1.02 Å, 1 P at 1.59 Å, 1 K at 2.93 Å
O ×4 at 0.1841 0.4186 0.7498; neighbours 1 P at 1.48 Å, 2 K at 2.66–2.71 Å
O ×4 at 0.5658 0.6982 0.6343; neighbours 1 P at 1.51 Å, 2 K at 2.68–2.76 Å
Volume 108.8 Å³ per formula unit, formation energy -2.026 eV/atom

### KH2PO4
Space group I-4 (No. 82), 64 atoms in the conventional cell
Cell: a = 8.958 Å, c = 10.150 Å
K ×8 at 0.7533 0.9600 0.6162; neighbours 8 O at 2.67–3.53 Å
P ×8 at 0.7797 0.5702 0.7497; neighbours 4 O at 1.48–1.61 Å
H ×8 at 0.7330 0.4605 0.3843; neighbours 1 O at 0.97 Å
H ×8 at 0.7667 0.5941 0.4724; neighbours 1 O at 0.97 Å
O ×8 at 0.7768 0.8398 0.1370; neighbours 1 P at 1.49 Å, 2 K at 2.71–3.53 Å
O ×8 at 0.1784 0.0341 0.3601; neighbours 1 P at 1.48 Å, 3 K at 2.67–2.81 Å
O ×8 at 0.3505 0.9229 0.1858; neighbours 2 P at 1.60 Å
O ×8 at 0.7935 0.5508 0.3876; neighbours 2 H at 0.97 Å, 3 K at 2.79–3.11 Å
Volume 101.8 Å³ per formula unit, formation energy -2.021 eV/atom